Relaxed crystal structures (calculated, ±1.2 kcal/mol per atom)

NdRe2
Space group P6_3/mmc (No. 194), 12 atoms in the conventional cell
Cell: a = 5.456 Å, c = 8.888 Å
Nd ×4 at 0.6667 0.3333 0.9377
Re ×2 at 0.0000 0.0000 0.0000
Re ×6 at 0.1698 0.3395 0.7500
Volume 57.3 Å³ per formula unit, formation energy 0 kcal/mol
Same arrangement of atoms: Be2Mn, TaCr2, HoRe2, UNi2

---

NdRe4Si2
Space group Pnnm (No. 58), 28 atoms in the conventional cell
Cell: a = 7.263 Å, b = 15.452 Å, c = 4.116 Å
Nd ×4 at 0.0802 0.1193 0.0000
Re ×4 at 0.6398 0.0515 0.0000
Re ×4 at 0.2332 0.3207 0.0000
Re ×4 at 0.9313 0.4197 0.0000
Re ×4 at 0.4949 0.2060 0.0000
Si ×4 at 0.3305 0.4757 0.0000
Si ×4 at 0.7970 0.2742 0.0000
Volume 115.5 Å³ per formula unit, formation energy -70 kcal/mol

---

Nd2Re3Si5
Space group P4/mnc (No. 128), 40 atoms in the conventional cell
Cell: a = 10.973 Å, c = 5.613 Å
Nd ×8 at 0.9228 0.7633 0.5000
Re ×4 at 0.5000 0.0000 0.2500
Re ×8 at 0.8530 0.8767 0.0000
Si ×8 at 0.8152 0.5259 0.5000
Si ×8 at 0.1717 0.6717 0.7500
Si ×4 at 0.5000 0.5000 0.2513
Volume 169.0 Å³ per formula unit, formation energy -134 kcal/mol
Same arrangement of atoms: Lu2Ru3Si5, Tb2Os3Si5, Y2Mn3Si5, Pr2Re3Si5

---

NdRh2
Space group Fd-3m (No. 227), 24 atoms in the conventional cell, origin choice 2
Cell: a = 7.542 Å
Nd ×8 at 0.1250 0.6250 0.1250
Rh ×16 at 0.7500 0.7500 0.0000
Volume 53.6 Å³ per formula unit, formation energy -47 kcal/mol
Same arrangement of atoms: YbNi2, SmFe2, SmAl2, Mg2Ho